## Reactions of solids, 0 K (calculated)

3 Li2O + Nb2O5 = 2 Li3NbO4   -3.94 ± 0.3 eV
Sb2O3 + 2 TeO3 = Sb2Te2O9   -2.50 ± 0.4 eV
3 Na2O + CuO = Na6CuO4   0.03 ± 0.18 eV


2 ScBr3 + 3 RbBr → Rb3Sc2Br9   -1.65 ± 0.1 eV
2 UO3 + MoO2 → U2MoO8   -0.60 ± 0.18 eV
PtO2 + 4 Na2O → Na8PtO6   0.32 ± 0.2 eV
8 ThO2 + Sm2O3 → Sm2Th8O19   0.89 ± 0.5 eV
2 CrO3 + CuO → CuCr2O7   -0.18 ± 0.17 eV
3 MgO + H2O → Mg3H2O4   -0.10 ± 0.3 eV


KI + FeI2 -> KFeI3
Formation energies (kcal/mol): KI -79; FeI2 -27; KFeI3 -105.
ΔE = 1×(-105) − 1×(-79) − 1×(-27) = 1 ± 0.8 kcal/mol

2 Ca3N2 + Mg3N2 -> 3 Ca2MgN2
Formation energies (kcal/mol): Ca3N2 -97; Mg3N2 -105; Ca2MgN2 -95.
ΔE = 3×(-95) − 2×(-97) − 1×(-105) = 14 ± 12 kcal/mol


5 KF + 3 InF3 → K5In3F14   -224 ± 15 kJ/mol
Bi2O3 + PdO → PdBi2O4   -17 ± 11 kJ/mol
SiSe2 + 2 Cs2Se → Cs4SiSe4   -239 ± 30 kJ/mol
3 YF3 + BaF2 → BaY3F11   43 ± 10 kJ/mol


3 ErF3 + 4 PbF2 ⟶ Pb4Er3F17   -22 ± 4 kcal/mol
3 Na2S + CoS ⟶ Na6CoS4   -5 ± 6 kcal/mol


3 CsBr + BiBr3 -> Cs3BiBr6   0.40 ± 0.07 eV
SrO + 9 H2O -> SrH18O10   -1.20 ± 0.9 eV
3 NiSe + Cs2Se -> Cs2Ni3Se4   -1.14 ± 0.3 eV
RhF3 + 2 SrF2 -> Sr2RhF7   -0.24 ± 0.07 eV